## Crystal structures (computed, from a machine-learned potential, ±0.03 eV/atom)

Sr2TbRuO6
Space group P2_1/c (No. 14), 20 atoms in the conventional cell
Cell: a = 5.755 Å, b = 5.797 Å, c = 9.952 Å, β = 124.96 °
Sr ×4; neighbours 10 O at 2.52–3.27 Å
Tb ×2; neighbours 6 O at 2.22 Å
Ru ×2; neighbours 6 O at 1.95 Å
O ×4; neighbours 1 Ru at 1.95 Å, 1 Tb at 2.22 Å, 3 Sr at 2.54–2.89 Å
O ×4; neighbours 1 Ru at 1.96 Å, 1 Tb at 2.23 Å, 3 Sr at 2.54–2.85 Å
O ×4; neighbours 1 Ru at 1.95 Å, 1 Tb at 2.22 Å, 4 Sr at 2.52–3.27 Å
Volume 136.0 Å³ per formula unit, formation energy -2.691 eV/atom

Sr2TiRuO6
Space group P4/mmm (No. 123), 10 atoms in the conventional cell
Cell: a = 3.886 Å, c = 7.837 Å
Sr ×2; neighbours 12 O at 2.74–2.78 Å
Ti ×1; neighbours 6 O at 1.93–1.94 Å
Ru ×1; neighbours 6 O at 1.94–1.99 Å
O ×2; neighbours 1 Ti at 1.93 Å, 1 Ru at 1.99 Å, 4 Sr at 2.75 Å
O ×2; neighbours 2 Ti at 1.94 Å, 4 Sr at 2.74 Å
O ×2; neighbours 2 Ru at 1.94 Å, 4 Sr at 2.78 Å
Volume 118.4 Å³ per formula unit, formation energy -2.731 eV/atom

Sr10TiRu4O20
Space group I4/mmm (No. 139), 70 atoms in the conventional cell
Cell: a = 3.859 Å, c = 63.199 Å
Sr ×4; neighbours 9 O at 2.43–2.73 Å
Sr ×4; neighbours 9 O at 2.42–2.74 Å
Sr ×4; neighbours 9 O at 2.42–2.74 Å
Sr ×4; neighbours 9 O at 2.42–2.74 Å
Sr ×4; neighbours 9 O at 2.47–2.74 Å
Ti ×2; neighbours 6 O at 1.93–1.98 Å
Ru ×4; neighbours 6 O at 1.93–2.05 Å
Ru ×4; neighbours 6 O at 1.93–2.05 Å
O ×4; neighbours 1 Ru at 2.05 Å, 5 Sr at 2.43–2.74 Å
O ×4; neighbours 1 Ru at 2.05 Å, 5 Sr at 2.42–2.74 Å
O ×4; neighbours 1 Ru at 2.05 Å, 5 Sr at 2.42–2.74 Å
O ×4; neighbours 1 Ru at 2.05 Å, 5 Sr at 2.42–2.74 Å
O ×4; neighbours 1 Ti at 1.98 Å, 5 Sr at 2.47–2.73 Å
O ×4; neighbours 2 Ti at 1.93 Å, 4 Sr at 2.66 Å
O ×8; neighbours 2 Ru at 1.93 Å, 4 Sr at 2.68 Å
O ×8; neighbours 2 Ru at 1.93 Å, 4 Sr at 2.68 Å
Volume 470.5 Å³ per formula unit, formation energy -2.551 eV/atom

Sr3TiRuO7
Space group I4mm (No. 107), 24 atoms in the conventional cell
Cell: a = 3.878 Å, c = 20.386 Å
Sr ×2; neighbours 12 O at 2.74–2.78 Å
Sr ×2; neighbours 9 O at 2.43–2.75 Å
Sr ×2; neighbours 9 O at 2.47–2.75 Å
Ti ×2; neighbours 6 O at 1.94–1.96 Å
Ru ×2; neighbours 6 O at 1.94–2.02 Å
O ×2; neighbours 1 Ru at 2.02 Å, 5 Sr at 2.43–2.75 Å
O ×2; neighbours 1 Ti at 1.95 Å, 5 Sr at 2.47–2.75 Å
O ×2; neighbours 1 Ti at 1.96 Å, 1 Ru at 2.02 Å, 4 Sr at 2.74 Å
O ×4; neighbours 2 Ru at 1.94 Å, 4 Sr at 2.66–2.78 Å
O ×4; neighbours 2 Ti at 1.94 Å, 4 Sr at 2.64–2.74 Å
Volume 153.3 Å³ per formula unit, formation energy -2.813 eV/atom

Sr6ZnRu2O12
Space group C2/m (No. 12), 42 atoms in the conventional cell
Cell: a = 16.604 Å, b = 5.539 Å, c = 6.838 Å, β = 113.85 °
Sr ×4; neighbours 9 O at 2.46–2.85 Å
Sr ×4; neighbours 9 O at 2.38–2.85 Å
Sr ×4; neighbours 9 O at 2.48–2.82 Å
Zn ×2; neighbours 6 O at 2.05–2.07 Å
Ru ×4; neighbours 6 O at 1.87–1.99 Å
O ×4; neighbours 1 Ru at 1.99 Å, 5 Sr at 2.46–2.85 Å
O ×4; neighbours 1 Zn at 2.07 Å, 5 Sr at 2.38–2.78 Å
O ×4; neighbours 1 Ru at 1.98 Å, 5 Sr at 2.48–2.85 Å
O ×4; neighbours 2 Ru at 1.96 Å, 4 Sr at 2.71 Å
O ×8; neighbours 1 Ru at 1.87 Å, 1 Zn at 2.05 Å, 4 Sr at 2.62–2.66 Å
Volume 287.6 Å³ per formula unit, formation energy -2.399 eV/atom

Tb2RuO5
Space group Pnma (No. 62), 32 atoms in the conventional cell
Cell: a = 10.192 Å, b = 3.872 Å, c = 11.074 Å
Tb ×4; neighbours 7 O at 2.22–2.40 Å
Tb ×4; neighbours 8 O at 2.31–2.63 Å
Ru ×4; neighbours 5 O at 1.90–2.00 Å
O ×4; neighbours 4 Tb at 2.22–2.32 Å
O ×4; neighbours 1 Ru at 1.91 Å, 3 Tb at 2.33–2.44 Å
O ×4; neighbours 1 Ru at 1.94 Å, 3 Tb at 2.29–2.32 Å
O ×4; neighbours 1 Ru at 1.90 Å, 3 Tb at 2.39–2.63 Å
O ×4; neighbours 2 Ru at 2.00 Å, 2 Tb at 2.40–2.47 Å
Volume 109.2 Å³ per formula unit, formation energy -2.691 eV/atom

Tl2Ru2O7
Space group Fd-3m (No. 227), 88 atoms in the conventional cell
Cell: a = 10.130 Å
Tl ×16; neighbours 8 O at 2.19–2.50 Å
Ru ×16; neighbours 6 O at 1.96 Å
O ×8; neighbours 4 Tl at 2.19 Å
O ×48; neighbours 2 Ru at 1.96 Å, 2 Tl at 2.50 Å
Volume 129.9 Å³ per formula unit, formation energy -0.952 eV/atom

Tm2Ru2O7
Space group Fd-3m (No. 227), 88 atoms in the conventional cell
Cell: a = 10.045 Å
Tm ×16; neighbours 8 O at 2.17–2.41 Å
Ru ×16; neighbours 6 O at 1.99 Å
O ×48; neighbours 2 Ru at 1.99 Å, 2 Tm at 2.41 Å
O ×8; neighbours 4 Tm at 2.17 Å
Volume 126.7 Å³ per formula unit, formation energy -2.396 eV/atom